Lowest-energy products of mixtures of solids, 0 K (calculated, machine-learned potential)

WS2 + Rh2S3: no products of lower energy found
NaI + BI3: no products of lower energy found
CaS + Pu: no products of lower energy found
TiS2 + Ac2S3: no products of lower energy found


MnO2 + Th = Mn + ThO2   -704 ± 8 kJ/mol
Y2Te3 + ZrTe2: no products of lower energy found